## Crystal structures (calculated, ±0.05 eV/atom)

Mg14HfSn
Space group P-6m2 (No. 187), 16 atoms in the conventional cell
Cell: a = 6.349 Å, c = 10.219 Å
Hf ×1; neighbours 12 Mg at 3.11–3.17 Å
Mg ×3; neighbours 10 Mg at 3.14–3.21 Å, 2 Sn at 3.17 Å
Mg ×3; neighbours 10 Mg at 3.11–3.24 Å, 2 Hf at 3.17 Å
Mg ×6; neighbours 10 Mg at 3.09–3.26 Å, 1 Hf at 3.11 Å, 1 Sn at 3.13 Å
Mg ×2; neighbours 12 Mg at 3.11–3.19 Å
Sn ×1; neighbours 12 Mg at 3.13–3.17 Å
Volume 356.7 Å³ per formula unit, formation energy 0.003 eV/atom
Same arrangement of atoms: LiCaMg14, KMg14W, Mg14MnAl, Mg14ZrFe

SrMg6Hf
Space group P-6m2 (No. 187), 8 atoms in the conventional cell
Cell: a = 6.624 Å, c = 5.171 Å
Sr ×1; neighbours 12 Mg at 3.28–3.31 Å, 6 Hf at 4.62 Å
Hf ×1; neighbours 12 Mg at 3.17–3.31 Å, 6 Sr at 4.62 Å
Mg ×3; neighbours 2 Hf at 3.17 Å, 8 Mg at 3.18–3.44 Å, 2 Sr at 3.31 Å
Mg ×3; neighbours 8 Mg at 3.11–3.51 Å, 2 Sr at 3.28 Å, 2 Hf at 3.31 Å
Volume 196.5 Å³ per formula unit, formation energy 0.112 eV/atom
Same arrangement of atoms: Mg6YZr

SrMg6Hf
Space group P4/mmm (No. 123), 8 atoms in the conventional cell
Cell: a = 6.566 Å, c = 4.661 Å
Sr ×1; neighbours 12 Mg at 3.28–3.43 Å, 2 Sr at 4.66 Å
Hf ×1; neighbours 12 Mg at 3.16–3.28 Å
Mg ×2; neighbours 2 Sr at 3.28 Å, 2 Hf at 3.28 Å, 8 Mg at 3.30 Å
Mg ×4; neighbours 6 Mg at 3.01–3.30 Å, 2 Hf at 3.16 Å, 2 Sr at 3.43 Å
Volume 201.0 Å³ per formula unit, formation energy 0.104 eV/atom
Same arrangement of atoms: KMg6W